## Relaxed crystal structure (calculated, from a machine-learned potential, ±3 kJ/mol per atom)

### Mn2CrTi3P6O24
Space group R3 (No. 146), 108 atoms in the conventional cell
Cell: a = 8.534 Å, c = 20.809 Å
Ti ×3 at 0.0000 0.0000 0.3533; neighbours 6 O at 1.84–2.02 Å
Ti ×3 at 0.0000 0.0000 0.6473; neighbours 6 O at 1.86–2.03 Å
Ti ×3 at 0.0000 0.0000 0.8581; neighbours 6 O at 1.96–2.07 Å
Mn ×3 at 0.0000 0.0000 0.5002; neighbours 6 O at 2.22 Å
Mn ×3 at 0.0000 0.0000 0.9987; neighbours 6 O at 2.20 Å
Cr ×3 at 0.0000 0.0000 0.1407; neighbours 6 O at 1.93–2.00 Å
P ×9 at 0.6717 0.6263 0.5816; neighbours 4 O at 1.50–1.54 Å
P ×9 at 0.6291 0.9630 0.4182; neighbours 4 O at 1.50–1.54 Å
O ×9 at 0.4999 0.6387 0.5901; neighbours 1 P at 1.53 Å, 1 Ti at 2.07 Å, 1 Mn at 2.21 Å
O ×9 at 0.6780 0.5335 0.5213; neighbours 1 P at 1.50 Å, 1 Cr at 1.93 Å
O ×9 at 0.8527 0.4949 0.4099; neighbours 1 P at 1.53 Å, 1 Cr at 2.00 Å, 1 Mn at 2.20 Å
O ×9 at 0.5366 0.8661 0.4789; neighbours 1 P at 1.50 Å, 1 Ti at 1.96 Å
O ×9 at 0.8064 0.8215 0.3086; neighbours 1 P at 1.54 Å, 1 Ti at 1.84 Å
O ×9 at 0.8361 0.8200 0.5802; neighbours 1 P at 1.54 Å, 1 Ti at 2.03 Å, 1 Mn at 2.22 Å
O ×9 at 0.8213 0.9891 0.4197; neighbours 1 P at 1.54 Å, 1 Ti at 2.02 Å, 1 Mn at 2.24 Å
O ×9 at 0.8150 0.0063 0.6919; neighbours 1 P at 1.54 Å, 1 Ti at 1.86 Å
Volume 437.4 Å³ per formula unit, formation energy -9404 kJ/mol
Same arrangement of atoms: CoFe2V3P6O24, Ni2FeV3P6O24, CoMn2Ti3P6O24, Ni2Fe3WP6O24


## Relaxed crystal structures (±1.2 kcal/mol per atom)

### YNiGe
Space group C2/m (No. 12), 12 atoms in the conventional cell
Cell: a = 10.200 Å, b = 4.111 Å, c = 6.846 Å, β = 132.00 °
Y ×4 at 0.9489 0.5000 0.1901; neighbours 6 Ni at 2.94–3.20 Å, 6 Ge at 2.97–3.15 Å, 6 Y at 3.39–4.11 Å
Ni ×4 at 0.8291 0.0000 0.7719; neighbours 3 Ge at 2.38–2.58 Å, 1 Ni at 2.71 Å, 6 Y at 2.94–3.20 Å
Ge ×4 at 0.6701 0.5000 0.6047; neighbours 3 Ni at 2.38–2.58 Å, 1 Ge at 2.73 Å, 6 Y at 2.97–3.15 Å
Volume 53.3 Å³ per formula unit, formation energy -55 kcal/mol

### BaMn28
Space group I-43m (No. 217), 58 atoms in the conventional cell
Cell: a = 9.057 Å
Ba ×2 at 0.5000 0.5000 0.5000; neighbours 16 Mn at 2.91–2.99 Å
Mn ×8 at 0.3095 0.6905 0.6905; neighbours 15 Mn at 2.57–2.95 Å, 1 Ba at 2.99 Å
Mn ×24 at 0.3573 0.9663 0.6427; neighbours 15 Mn at 2.27–3.71 Å
Mn ×24 at 0.5921 0.2066 0.4079; neighbours 12 Mn at 2.27–3.71 Å, 1 Ba at 2.91 Å
Volume 371.5 Å³ per formula unit, formation energy 118 kcal/mol
Same arrangement of atoms: CaMn28

### Rb5TiSb7O22
Space group Cc (No. 9), 140 atoms in the conventional cell
Cell: a = 10.247 Å, b = 10.232 Å, c = 20.424 Å, β = 98.52 °
Rb ×4 at 0.8756 0.6200 0.0252; neighbours 9 O at 2.63–3.69 Å
Rb ×4 at 0.1182 0.6056 0.4751; neighbours 10 O at 2.64–3.68 Å
Rb ×4 at 0.7773 0.6829 0.8443; neighbours 12 O at 2.86–3.68 Å
Rb ×4 at 0.2184 0.6815 0.6493; neighbours 13 O at 2.68–3.76 Å
Rb ×4 at 0.9979 0.9316 0.7537; neighbours 13 O at 2.87–3.68 Å
Ti ×4 at 0.1784 0.8131 0.9261; neighbours 5 O at 1.79–2.19 Å
Sb ×4 at 0.1488 0.5607 0.8096; neighbours 6 O at 1.93–1.99 Å
Sb ×4 at 0.8580 0.5534 0.6875; neighbours 6 O at 1.90–2.06 Å
Sb ×4 at 0.4392 0.5526 0.9346; neighbours 6 O at 1.92–2.08 Å
Sb ×4 at 0.5555 0.5391 0.5708; neighbours 6 O at 1.92–2.09 Å
Sb ×4 at 0.9036 0.3136 0.8157; neighbours 6 O at 1.92–2.01 Å
Sb ×4 at 0.1003 0.3099 0.6851; neighbours 6 O at 1.90–2.06 Å
Sb ×4 at 0.8113 0.7948 0.5727; neighbours 5 O at 1.89–2.09 Å
O ×4 at 0.1986 0.4438 0.7408; neighbours 2 Sb at 1.96 Å, 3 Rb at 3.04–3.43 Å
O ×4 at 0.8058 0.4493 0.7594; neighbours 2 Sb at 1.95–1.98 Å, 3 Rb at 2.99–3.57 Å
O ×4 at 0.0999 0.6796 0.8793; neighbours 1 Ti at 1.79 Å, 1 Sb at 1.99 Å, 3 Rb at 3.28–3.68 Å
O ×4 at 0.9128 0.6492 0.6071; neighbours 2 Sb at 1.89–2.06 Å, 3 Rb at 3.14–3.68 Å
O ×4 at 0.3155 0.6724 0.9799; neighbours 2 Sb at 1.93–2.08 Å, 1 Ti at 2.19 Å, 1 Rb at 3.48 Å
O ×4 at 0.6742 0.6632 0.5241; neighbours 1 Ti at 2.02 Å, 2 Sb at 2.09 Å, 1 Rb at 3.55 Å
O ×4 at 0.4071 0.4153 0.0003; neighbours 2 Sb at 1.99–2.00 Å, 2 Rb at 2.94–3.09 Å
O ×4 at 0.0837 0.8984 0.5072; neighbours 2 Sb at 1.99 Å, 3 Rb at 2.96–3.75 Å
O ×4 at 0.9949 0.1950 0.8838; neighbours 2 Sb at 1.92–1.97 Å, 2 Rb at 2.92–3.12 Å
O ×4 at 0.0059 0.1787 0.6248; neighbours 2 Sb at 1.92–1.98 Å, 3 Rb at 3.06–3.66 Å
O ×4 at 0.2919 0.4852 0.8745; neighbours 2 Sb at 1.93–1.98 Å, 3 Rb at 3.06–3.52 Å
O ×4 at 0.7062 0.4765 0.6295; neighbours 2 Sb at 1.92–1.97 Å, 3 Rb at 3.05–3.58 Å
O ×4 at 0.0584 0.9374 0.8980; neighbours 1 Ti at 1.80 Å, 1 Sb at 1.93 Å, 2 Rb at 2.92–3.64 Å
O ×4 at 0.9386 0.9203 0.6120; neighbours 2 Sb at 1.92–1.98 Å, 3 Rb at 2.87–3.76 Å
O ×4 at 0.2649 0.6928 0.7816; neighbours 2 Sb at 1.93 Å, 3 Rb at 2.68–3.68 Å
O ×4 at 0.7622 0.7101 0.7040; neighbours 2 Sb at 1.94 Å, 2 Rb at 2.86–3.36 Å
O ×4 at 0.0401 0.4368 0.8477; neighbours 2 Sb at 1.92 Å, 3 Rb at 2.64–3.68 Å
O ×4 at 0.9521 0.4157 0.6527; neighbours 2 Sb at 1.90 Å, 2 Rb at 2.63–3.38 Å
O ×4 at 0.0163 0.2345 0.7557; neighbours 2 Sb at 1.94–1.98 Å, 3 Rb at 3.05–3.52 Å
O ×4 at 0.8116 0.3796 0.8894; neighbours 1 Ti at 1.79 Å, 1 Sb at 2.01 Å, 3 Rb at 3.24–3.69 Å
O ×4 at 0.1707 0.3849 0.6036; neighbours 2 Sb at 1.90–2.06 Å, 3 Rb at 3.19–3.44 Å
O ×4 at 0.0062 0.6351 0.7448; neighbours 2 Sb at 1.96 Å, 3 Rb at 3.04–3.36 Å
Volume 529.4 Å³ per formula unit, formation energy -1557 kcal/mol

### K3Au5Tl
Space group Imma (No. 74), 36 atoms in the conventional cell
Cell: a = 5.557 Å, b = 19.709 Å, c = 8.344 Å
K ×8 at 0.0000 0.9115 0.8775; neighbours 10 Au at 3.29–3.67 Å, 4 K at 3.50–4.04 Å, 3 Tl at 3.64–4.24 Å
K ×4 at 0.5000 0.7500 0.3811; neighbours 10 Au at 3.52–4.13 Å, 4 K at 3.54–3.77 Å, 3 Tl at 3.66–3.78 Å
Tl ×4 at 0.0000 0.7500 0.6658; neighbours 2 Au at 2.72 Å, 2 Tl at 3.11 Å, 9 K at 3.64–4.24 Å
Au ×4 at 0.5000 0.5000 0.0000; neighbours 6 Au at 2.78–2.86 Å, 6 K at 3.44–3.60 Å
Au ×8 at 0.7500 0.9394 0.2500; neighbours 6 Au at 2.76–2.78 Å, 6 K at 3.42–4.13 Å
Au ×8 at 0.0000 0.8561 0.4575; neighbours 1 Tl at 2.72 Å, 3 Au at 2.76–2.86 Å, 6 K at 3.29–3.67 Å
Volume 228.4 Å³ per formula unit, formation energy -36 kcal/mol

### Na6Ca2Si5Ge6S7O48
Space group P1 (No. 1), 222 atoms in the conventional cell
Cell: a = 8.649 Å, b = 14.158 Å, c = 22.692 Å, α = 93.11 °, β = 90.26 °, γ = 90.20 °
Na: neighbours 5 to 8 O at 2.21–3.04 Å
Ca: neighbours 6 to 7 O at 2.19–2.66 Å
Si: neighbours 4 O at 1.54–1.71 Å
Ge: neighbours 4 to 6 O at 1.68–2.08 Å
S: neighbours 4 O at 1.42–1.59 Å
O: neighbours 0 to 1 S at 1.42–1.59 Å, 0 to 1 Ge at 1.68–2.08 Å, 0 to 3 Na at 2.21–3.04 Å, 0 to 1 Si at 1.54–1.71 Å, 0 to 1 Ca at 2.19–2.66 Å
Volume 924.8 Å³ per formula unit, formation energy -3615 kcal/mol

### CaSn2O4
Space group P-1 (No. 2), 14 atoms in the conventional cell
Cell: a = 3.243 Å, b = 7.205 Å, c = 9.246 Å, α = 95.93 °, β = 98.61 °, γ = 101.06 °
Ca ×2 at 0.4714 0.8533 0.2011; neighbours 6 O at 2.25–2.54 Å
Sn ×2 at 0.7650 0.4168 0.1391; neighbours 6 O at 1.97–2.27 Å
Sn ×2 at 0.8286 0.7919 0.5631; neighbours 4 O at 2.09–2.89 Å
O ×2 at 0.6375 0.4626 0.7541; neighbours 2 Sn at 2.02 Å, 1 Ca at 2.33 Å
O ×2 at 0.7158 0.1724 0.2197; neighbours 3 Sn at 1.97–2.89 Å, 1 Ca at 2.26 Å
O ×2 at 0.1736 0.3324 0.9747; neighbours 3 Sn at 2.18–2.27 Å, 2 Ca at 2.50–2.54 Å
O ×2 at 0.0816 0.9139 0.3748; neighbours 2 Sn at 2.09–2.22 Å, 2 Ca at 2.25–2.29 Å
Volume 103.9 Å³ per formula unit, formation energy -336 kcal/mol

### NaPr3Ge4O13
Space group P-1 (No. 2), 42 atoms in the conventional cell
Cell: a = 6.830 Å, b = 7.038 Å, c = 11.874 Å, α = 102.30 °, β = 98.52 °, γ = 91.27 °
Na ×2 at 0.1250 0.8100 0.3499; neighbours 7 O at 2.32–3.01 Å
Pr ×2 at 0.9498 0.6736 0.6460; neighbours 8 O at 2.24–3.10 Å
Pr ×2 at 0.7228 0.9100 0.1357; neighbours 9 O at 2.38–2.99 Å
Pr ×2 at 0.5552 0.5411 0.8349; neighbours 8 O at 2.36–2.65 Å
Ge ×2 at 0.2249 0.9378 0.1222; neighbours 4 O at 1.73–1.78 Å
Ge ×2 at 0.4058 0.7233 0.5677; neighbours 4 O at 1.71–1.78 Å
Ge ×2 at 0.1163 0.6017 0.8990; neighbours 4 O at 1.74–1.78 Å
Ge ×2 at 0.6914 0.8403 0.4044; neighbours 4 O at 1.70–1.79 Å
O ×2 at 0.5943 0.6492 0.6581; neighbours 1 Ge at 1.71 Å, 2 Pr at 2.43–2.46 Å
O ×2 at 0.6458 0.8895 0.9291; neighbours 1 Ge at 1.75 Å, 3 Pr at 2.40–2.99 Å
O ×2 at 0.4094 0.7927 0.1667; neighbours 1 Ge at 1.73 Å, 2 Pr at 2.36–2.38 Å
O ×2 at 0.2486 0.7285 0.8181; neighbours 1 Ge at 1.77 Å, 3 Pr at 2.48–2.62 Å
O ×2 at 0.0496 0.7898 0.0102; neighbours 2 Ge at 1.78 Å, 1 Pr at 2.91 Å
O ×2 at 0.7544 0.6877 0.2826; neighbours 1 Ge at 1.72 Å, 2 Pr at 2.57–2.65 Å, 1 Na at 2.61 Å
O ×2 at 0.8540 0.8806 0.5311; neighbours 1 Ge at 1.70 Å, 1 Pr at 2.24 Å, 2 Na at 2.32–3.01 Å
O ×2 at 0.1910 0.5759 0.5204; neighbours 1 Ge at 1.73 Å, 2 Pr at 2.40 Å, 1 Na at 2.86 Å
O ×2 at 0.4547 0.7823 0.4359; neighbours 2 Ge at 1.77 Å, 1 Na at 2.36 Å
O ×2 at 0.3201 0.9397 0.6492; neighbours 2 Ge at 1.78 Å, 2 Pr at 2.61–3.10 Å
O ×2 at 0.8975 0.5097 0.8063; neighbours 1 Ge at 1.74 Å, 2 Pr at 2.42–2.49 Å, 1 Na at 2.58 Å
O ×2 at 0.7126 0.5497 0.0446; neighbours 1 Ge at 1.75 Å, 3 Pr at 2.53–2.63 Å
O ×2 at 0.9363 0.9852 0.7796; neighbours 1 Ge at 1.73 Å, 1 Na at 2.32 Å, 2 Pr at 2.43 Å
Volume 275.3 Å³ per formula unit, formation energy -1324 kcal/mol

### V2O3
Space group P1 (No. 1), 15 atoms in the conventional cell
Cell: a = 2.994 Å, b = 6.762 Å, c = 7.473 Å, α = 81.32 °, β = 89.97 °, γ = 77.24 °
V ×1 at 0.0207 0.9327 0.8183; neighbours 6 O at 1.88–2.13 Å
V ×1 at 0.3569 0.2967 0.5092; neighbours 6 O at 1.92–2.13 Å, 1 V at 2.79 Å
V ×1 at 0.6864 0.6283 0.1338; neighbours 7 O at 1.97–2.52 Å, 1 V at 2.79 Å
V ×1 at 0.9533 0.0675 0.1817; neighbours 6 O at 1.89–2.13 Å
V ×1 at 0.6544 0.7030 0.4910; neighbours 6 O at 1.92–2.14 Å, 1 V at 2.79 Å
V ×1 at 0.3151 0.3703 0.8666; neighbours 7 O at 1.97–2.48 Å, 1 V at 2.79 Å
O ×1 at 0.4787 0.0024 0.9991; neighbours 6 V at 2.10–2.52 Å
O ×1 at 0.4508 0.1125 0.3341; neighbours 3 V at 1.89–1.98 Å
O ×1 at 0.5640 0.8870 0.6662; neighbours 3 V at 1.88–1.98 Å
O ×1 at 0.8235 0.3496 0.0406; neighbours 4 V at 1.97–2.06 Å
O ×1 at 0.1736 0.6507 0.9597; neighbours 4 V at 1.97–2.07 Å
O ×1 at 0.8912 0.2299 0.7128; neighbours 5 V at 2.00–2.19 Å
O ×1 at 0.1216 0.7699 0.2867; neighbours 5 V at 2.00–2.19 Å
O ×1 at 0.7806 0.4483 0.3717; neighbours 4 V at 1.98–2.02 Å
O ×1 at 0.2292 0.5512 0.6286; neighbours 4 V at 1.98–2.02 Å
Volume 48.6 Å³ per formula unit, formation energy -285 kcal/mol